## Crystal structures (calculated, machine-learned potential, ±0.03 eV per atom)

### CaWO2
Space group I-4m2 (No. 119), 32 atoms in the conventional cell
Cell: a = 5.974 Å, c = 11.856 Å
Ca ×8 at 0.5000 0.2518 0.3716; neighbours 6 O at 2.30–2.43 Å
W ×8 at 0.0000 0.7832 0.4159; neighbours 4 O at 2.12 Å, 3 W at 2.59–2.71 Å
O ×8 at 0.2126 0.5000 0.4240; neighbours 2 W at 2.12 Å, 3 Ca at 2.35–2.43 Å
O ×8 at 0.0000 0.2124 0.6786; neighbours 2 W at 2.13 Å, 3 Ca at 2.30–2.36 Å
Volume 52.9 Å³ per formula unit, formation energy -7.83 eV per formula unit
Same arrangement of atoms: LaMoO2, CdMoO2, NdMoO2, NdWO2

### CaW2O7
Space group P2_1 (No. 4), 20 atoms in the conventional cell
Cell: a = 6.782 Å, b = 7.163 Å, c = 7.291 Å, β = 90.51 °
Ca ×2 at 0.3963 0.0824 0.6239; neighbours 7 O at 2.33–2.49 Å
W ×2 at 0.8555 0.1004 0.4183; neighbours 4 O at 1.74–1.89 Å
W ×2 at 0.7503 0.7210 0.8539; neighbours 4 O at 1.74–1.92 Å
O ×2 at 0.3405 0.4452 0.1945; neighbours 1 W at 1.75 Å, 1 Ca at 2.42 Å
O ×2 at 0.3247 0.7620 0.5094; neighbours 1 W at 1.77 Å, 2 Ca at 2.49 Å
O ×2 at 0.2974 0.1547 0.9206; neighbours 1 W at 1.74 Å, 1 Ca at 2.33 Å
O ×2 at 0.2672 0.3884 0.6051; neighbours 1 W at 1.74 Å, 1 Ca at 2.36 Å
O ×2 at 0.3754 0.0701 0.2922; neighbours 1 W at 1.74 Å, 1 Ca at 2.42 Å
O ×2 at 0.9768 0.1835 0.2012; neighbours 2 W at 1.89–1.92 Å
O ×2 at 0.0388 0.0672 0.5841; neighbours 1 W at 1.74 Å, 1 Ca at 2.44 Å
Volume 177.1 Å³ per formula unit, formation energy -24.18 eV per formula unit

### CaWO2
Space group C2/m (No. 12), 32 atoms in the conventional cell
Cell: a = 20.907 Å, b = 2.912 Å, c = 8.817 Å, β = 113.34 °
Ca ×4 at 0.0398 0.5000 0.8566; neighbours 3 O at 2.33–2.39 Å
Ca ×4 at 0.3286 0.5000 0.3633; neighbours 5 O at 2.22–2.30 Å
W ×4 at 0.1053 0.0000 0.2485; neighbours 4 O at 2.06 Å
W ×4 at 0.1976 0.5000 0.9987; neighbours 6 O at 2.04–2.16 Å, 2 W at 2.62 Å
O ×4 at 0.3691 0.0000 0.8837; neighbours 3 W at 2.04–2.06 Å, 1 Ca at 2.33 Å
O ×4 at 0.2439 0.5000 0.8225; neighbours 3 W at 2.13 Å, 2 Ca at 2.27 Å
O ×4 at 0.1425 0.5000 0.4295; neighbours 2 W at 2.07 Å, 2 Ca at 2.22 Å
O ×4 at 0.1270 0.0000 0.8377; neighbours 2 W at 2.16 Å, 3 Ca at 2.30–2.39 Å
Volume 61.6 Å³ per formula unit, formation energy -7.04 eV per formula unit

### Ca2WO5
Space group Ima2 (No. 46), 32 atoms in the conventional cell
Cell: a = 16.344 Å, b = 4.900 Å, c = 5.702 Å
Ca ×8 at 0.1572 0.0737 0.0610; neighbours 7 O at 2.24–3.09 Å
W ×4 at 0.0000 0.0000 0.5260; neighbours 6 O at 1.82–2.19 Å
O ×4 at 0.2500 0.2886 0.2972; neighbours 4 Ca at 2.24–2.29 Å
O ×8 at 0.0968 0.8456 0.4407; neighbours 1 W at 1.82 Å, 3 Ca at 2.38–3.09 Å
O ×8 at 0.4563 0.2321 0.7451; neighbours 2 W at 1.83–2.19 Å, 2 Ca at 2.33–2.70 Å
Volume 114.2 Å³ per formula unit, formation energy -21.50 eV per formula unit

### Ca2ZnWO6
Space group Fm-3m (No. 225), 40 atoms in the conventional cell
Cell: a = 7.813 Å
Ca ×8 at 0.2500 0.7500 0.7500; neighbours 12 O at 2.76 Å
Zn ×4 at 0.0000 0.5000 0.5000; neighbours 6 O at 2.01 Å
W ×4 at 0.0000 0.5000 0.0000; neighbours 6 O at 1.89 Å
O ×24 at 0.7577 0.5000 0.0000; neighbours 1 W at 1.89 Å, 1 Zn at 2.01 Å, 4 Ca at 2.76 Å
Volume 119.2 Å³ per formula unit, formation energy -26.19 eV per formula unit
Same arrangement of atoms: Rb2HgMnF6, CoLa2TiO6, Cs2InSbBr6, Cs2RbGdCl6

### CaYO3
Space group Pm (No. 6), 5 atoms in the conventional cell
Cell: a = 4.332 Å, b = 4.296 Å, c = 4.532 Å, β = 108.14 °
Ca ×1 at 0.1742 0.5000 0.8842; neighbours 6 O at 2.37–2.51 Å
Y ×1 at 0.4731 0.0000 0.5005; neighbours 6 O at 2.19–2.39 Å
O ×1 at 0.0056 0.0000 0.6726; neighbours 2 Y at 2.19–2.39 Å, 2 Ca at 2.37 Å
O ×1 at 0.4872 0.0000 0.0029; neighbours 2 Y at 2.26–2.28 Å, 2 Ca at 2.51 Å
O ×1 at 0.3599 0.5000 0.4399; neighbours 2 Y at 2.20 Å, 2 Ca at 2.39 Å
Volume 80.2 Å³ per formula unit, formation energy -14.71 eV per formula unit